# Crystal structures (computed, machine-learned potential, ±5 kJ/mol per atom)

### MgCe2Nb2O8
Space group P1 (No. 1), 13 atoms in the conventional cell
Cell: a = 5.351 Å, b = 5.655 Å, c = 6.658 Å, α = 67.85 °, β = 68.80 °, γ = 88.04 °
Ce ×1 at 0.8520 0.1026 0.2722; neighbours 8 O at 2.39–2.84 Å
Ce ×1 at 0.1151 0.8684 0.7770; neighbours 8 O at 2.34–2.76 Å
Mg ×1 at 0.1640 0.4154 0.6795; neighbours 6 O at 1.99–2.23 Å
Nb ×1 at 0.3793 0.5979 0.2001; neighbours 5 O at 1.86–2.37 Å
Nb ×1 at 0.6577 0.4142 0.6871; neighbours 6 O at 1.91–2.37 Å
O ×1 at 0.8341 0.1684 0.9009; neighbours 1 Mg at 1.99 Å, 1 Nb at 2.06 Å, 2 Ce at 2.39 Å
O ×1 at 0.3037 0.4636 0.9273; neighbours 2 Nb at 2.08–2.37 Å, 1 Mg at 2.14 Å, 2 Ce at 2.47–2.84 Å
O ×1 at 0.2010 0.8857 0.0943; neighbours 1 Nb at 1.89 Å, 2 Ce at 2.35–2.39 Å
O ×1 at 0.7386 0.5420 0.0892; neighbours 1 Nb at 1.86 Å, 2 Ce at 2.47 Å
O ×1 at 0.8929 0.7141 0.5975; neighbours 1 Nb at 1.91 Å, 1 Mg at 2.23 Å, 2 Ce at 2.34–2.51 Å
O ×1 at 0.4887 0.1931 0.5958; neighbours 1 Nb at 1.95 Å, 1 Mg at 2.14 Å, 2 Ce at 2.38–2.53 Å
O ×1 at 0.0609 0.3193 0.4451; neighbours 2 Nb at 2.07–2.37 Å, 1 Mg at 2.08 Å, 2 Ce at 2.48–2.76 Å
O ×1 at 0.4543 0.7083 0.4539; neighbours 1 Mg at 2.01 Å, 2 Nb at 2.17–2.35 Å, 2 Ce at 2.70–2.72 Å
Volume 172.8 Å³ per formula unit, formation energy -3724 kJ/mol

---

### Mg14CeNi
Space group P-6m2 (No. 187), 16 atoms in the conventional cell
Cell: a = 6.411 Å, c = 10.169 Å
Ce ×1 at 0.6667 0.3333 0.5000; neighbours 12 Mg at 3.21–3.28 Å
Mg ×3 at 0.6572 0.8286 0.0000; neighbours 10 Mg at 3.02–3.30 Å, 2 Ni at 3.21 Å
Mg ×3 at 0.6852 0.8426 0.5000; neighbours 10 Mg at 3.03–3.38 Å, 2 Ce at 3.21 Å
Mg ×6 at 0.8272 0.1728 0.2294; neighbours 1 Ni at 2.94 Å, 10 Mg at 3.02–3.32 Å, 1 Ce at 3.28 Å
Mg ×2 at 0.3333 0.6667 0.2651; neighbours 12 Mg at 3.09–3.24 Å
Ni ×1 at 0.6667 0.3333 0.0000; neighbours 12 Mg at 2.94–3.21 Å
Volume 362.0 Å³ per formula unit, formation energy 80 kJ/mol

---

### MgCe2Ni2
Space group P4/mbm (No. 127), 10 atoms in the conventional cell
Cell: a = 7.601 Å, c = 3.699 Å
Ce ×4 at 0.8290 0.3290 0.5000; neighbours 6 Ni at 2.87–2.93 Å, 4 Mg at 3.37 Å, 7 Ce at 3.68–3.99 Å
Mg ×2 at 0.5000 0.5000 0.0000; neighbours 4 Ni at 3.01 Å, 8 Ce at 3.37 Å
Ni ×4 at 0.6248 0.1248 0.0000; neighbours 1 Ni at 2.68 Å, 6 Ce at 2.87–2.93 Å, 2 Mg at 3.01 Å
Volume 106.9 Å³ per formula unit, formation energy -165 kJ/mol

* * *

# Crystal structure (±1.2 kcal/mol per atom)

### Mg6CeNi
Space group Amm2 (No. 38), 16 atoms in the conventional cell
Cell: a = 4.874 Å, b = 5.821 Å, c = 13.024 Å
Ce ×2 at 0.5000 0.0000 0.6981; neighbours 2 Ni at 3.10 Å, 14 Mg at 3.21–3.96 Å, 2 Ce at 4.87 Å
Mg ×4 at 0.5000 0.7498 0.4429; neighbours 1 Ni at 2.68 Å, 8 Mg at 2.91–3.51 Å, 2 Ce at 3.50–3.63 Å
Mg ×4 at 0.0000 0.7436 0.5784; neighbours 6 Mg at 2.84–3.19 Å, 2 Ni at 2.86 Å, 2 Ce at 3.26 Å
Mg ×2 at 0.0000 0.0000 0.2846; neighbours 8 Mg at 3.04–3.51 Å, 2 Ni at 3.29 Å, 4 Ce at 3.96 Å
Mg ×2 at 0.0000 0.5000 0.3588; neighbours 8 Mg at 3.04–3.19 Å, 2 Ce at 3.21 Å
Ni ×2 at 0.5000 0.5000 0.6153; neighbours 8 Mg at 2.68–3.29 Å, 2 Ce at 3.10 Å
Volume 184.7 Å³ per formula unit, formation energy 5 kcal/mol